Crystal structure (computed, from a machine-learned potential, ±0.03 eV/atom)

AlTiF5
Space group Immm (No. 71), 14 atoms in the conventional cell
Cell: a = 3.570 Å, b = 6.235 Å, c = 7.633 Å
Ti ×2; neighbours 6 F at 2.05–2.21 Å
Al ×2; neighbours 6 F at 1.76–1.82 Å
F ×4; neighbours 1 Al at 1.82 Å, 2 Ti at 2.21 Å
F ×4; neighbours 1 Al at 1.76 Å, 1 Ti at 2.05 Å
F ×2; neighbours 2 Al at 1.79 Å
Volume 85.0 Å³ per formula unit, formation energy -3.558 eV/atom